Hg2SnS2Br2 polymorphs (calculated, ±5 kJ/mol)

1) P-1, 198.5 Å³ per formula unit, relative energy 27.9 kJ/mol
   Sn: 3 S at 2.70–3.20 Å, 3 Br at 2.83–3.26 Å
   Hg: 2 S at 2.33–2.39 Å, 0 to 4 Br at 2.98–3.32 Å
   S: 2 Hg at 2.33–2.39 Å, 1 to 2 Sn at 2.70–3.20 Å
   Br: 2 to 3 Hg at 2.98–3.32 Å, 1 to 2 Sn at 2.83–3.26 Å

2) P2_1/c, 189.3 Å³ per formula unit, relative energy 4.9 kJ/mol
   Sn: 3 Br at 2.72–3.21 Å, 2 S at 2.75–3.07 Å
   Hg: 2 to 3 S at 2.35–2.66 Å, 2 to 4 Br at 3.17–3.45 Å
   S: 2 to 3 Hg at 2.35–2.66 Å, 0 to 2 Sn at 2.75–3.07 Å
   Br: 1 to 2 Sn at 2.72–3.21 Å, 2 to 4 Hg at 3.17–3.45 Å

3) P2_1/c, 191.8 Å³ per formula unit, relative energy 0.0 kJ/mol
   Sn: 3 Br at 2.81–2.94 Å, 3 S at 2.90–3.20 Å
   Hg: 2 to 3 S at 2.35–2.94 Å, 2 to 3 Br at 3.24–3.39 Å
   S: 2 to 3 Hg at 2.35–2.94 Å, 1 to 2 Sn at 2.90–3.20 Å
   Br: 1 to 2 Sn at 2.81–2.94 Å, 1 to 4 Hg at 3.24–3.39 Å

4) P2_1/c, 219.2 Å³ per formula unit, relative energy 87.9 kJ/mol
   Sn: 2 S at 2.35–2.37 Å, 2 Br at 2.50 Å
   Hg: 1 to 2 S at 2.45–2.79 Å, 1 Hg at 2.59 Å, 1 Br at 3.35–3.38 Å
   S: 1 Sn at 2.35–2.37 Å, 1 to 2 Hg at 2.45–2.79 Å
   Br: 1 Sn at 2.50 Å, 0 to 2 Hg at 3.35–3.38 Å


HgNBr polymorphs (±0.5 kcal/mol)

1) P4/mmm, 75.6 Å³ per formula unit, energy above the lowest 18.5 kcal/mol; a = 4.249 Å, c = 4.188 Å
   Hg (0.500, 0.500, 0.500): 2 N at 2.09 Å, 4 Br at 3.00 Å
   Br (0.000, 0.000, 0.500): 4 Hg at 3.00 Å
   N (0.500, 0.500, 0.000): 2 Hg at 2.09 Å
2) Cm, 60.9 Å³ per formula unit, energy above the lowest 0.0 kcal/mol; a = 6.421 Å, b = 3.973 Å, c = 5.108 Å, β = 110.7 °
   Hg (0.976, 0.000, 0.022): 3 N at 2.19–2.40 Å, 6 Br at 3.20–3.35 Å
   Br (0.478, 0.000, 0.532): 1 N at 1.98 Å, 6 Hg at 3.20–3.35 Å
   N (0.585, 0.000, 0.947): 1 Br at 1.98 Å, 3 Hg at 2.19–2.40 Å


Isostructural Rb2HgRBr6, R = Ga, In and Tl, Fm-3m (No. 225) (±0.7 kcal/mol per atom)

- Rb2HgGaBr6: a 10.775 Å, energy of formation -278 kcal/mol
- Rb2HgInBr6: a 11.037 Å, energy of formation -283 kcal/mol
- Rb2HgTlBr6: a 11.117 Å, energy of formation -258 kcal/mol


Mixtures of solids and their lowest-energy products at 0 K

HgBr2 + Mg ⟶ Hg + MgBr2   -349 ± 8 kJ/mol
2 PBr5 + 5 Ca ⟶ 2 P + 5 CaBr2   -2977 ± 30 kJ/mol
BaSe + Sn: no products of lower energy found